# Crystal structures (computed, ±3 kJ/mol per atom)

CuCrZrS4
Space group P2_1 (No. 4), 28 atoms in the conventional cell
Cell: a = 3.581 Å, b = 10.423 Å, c = 13.351 Å, β = 91.55 °
Zr ×2; neighbours 7 S at 2.50–2.77 Å
Zr ×2; neighbours 6 S at 2.53–2.58 Å
Cr ×2; neighbours 6 S at 2.31–2.51 Å
Cr ×2; neighbours 6 S at 2.33–2.51 Å
Cu ×2; neighbours 5 S at 2.30–2.91 Å
Cu ×2; neighbours 4 S at 2.32–2.44 Å
S ×2; neighbours 1 Cu at 2.32 Å, 1 Cr at 2.50 Å, 2 Zr at 2.53–2.56 Å
S ×2; neighbours 1 Cu at 2.30 Å, 2 Cr at 2.40 Å, 1 Zr at 2.77 Å
S ×2; neighbours 2 Cr at 2.39–2.43 Å, 1 Cu at 2.42 Å, 1 Zr at 2.65 Å
S ×2; neighbours 1 Cr at 2.31 Å, 2 Zr at 2.56–2.59 Å, 2 Cu at 2.68–2.91 Å
S ×2; neighbours 2 Cu at 2.38 Å, 1 Cr at 2.51 Å, 2 Zr at 2.58 Å
S ×2; neighbours 2 Cr at 2.43 Å, 2 Zr at 2.56–2.64 Å
S ×2; neighbours 1 Cr at 2.33 Å, 2 Zr at 2.50–2.53 Å
S ×2; neighbours 2 Cu at 2.34–2.44 Å, 2 Cr at 2.49–2.51 Å, 1 Zr at 2.56 Å
Volume 124.5 Å³ per formula unit, formation energy -726 kJ/mol

CuCrZrS4
Space group P2/m (No. 10), 14 atoms in the conventional cell
Cell: a = 6.040 Å, b = 3.568 Å, c = 11.676 Å, β = 90.82 °
Zr ×2; neighbours 6 S at 2.51–2.58 Å
Cr ×2; neighbours 6 S at 2.43–2.48 Å
Cu ×1; neighbours 6 S at 2.38–2.56 Å
Cu ×1; neighbours 6 S at 2.47–2.58 Å
S ×2; neighbours 1 Cu at 2.38 Å, 1 Cr at 2.48 Å, 2 Zr at 2.52 Å
S ×2; neighbours 2 Cr at 2.43 Å, 1 Cu at 2.47 Å, 1 Zr at 2.51 Å
S ×2; neighbours 2 Cr at 2.45 Å, 1 Zr at 2.55 Å, 2 Cu at 2.56 Å
S ×2; neighbours 1 Cr at 2.44 Å, 2 Zr at 2.58 Å, 2 Cu at 2.58 Å
Volume 125.8 Å³ per formula unit, formation energy -759 kJ/mol

CuCrZrS4
Space group P1 (No. 1), 28 atoms in the conventional cell
Cell: a = 6.115 Å, b = 7.151 Å, c = 12.550 Å, α = 98.25 °, β = 95.20 °, γ = 90.00 °
Zr ×1; neighbours 6 S at 2.44–2.62 Å
Zr ×1; neighbours 6 S at 2.50–2.58 Å
Zr ×1; neighbours 6 S at 2.46–2.59 Å
Zr ×1; neighbours 6 S at 2.50–2.58 Å
Cr ×1; neighbours 6 S at 2.41–2.47 Å
Cr ×1; neighbours 6 S at 2.39–2.50 Å
Cr ×1; neighbours 6 S at 2.41–2.47 Å
Cr ×1; neighbours 6 S at 2.46–2.47 Å
Cu ×1; neighbours 4 S at 2.20–2.36 Å
Cu ×1; neighbours 4 S at 2.19–2.38 Å
Cu ×1; neighbours 4 S at 2.25–2.31 Å
Cu ×1; neighbours 4 S at 2.19–2.38 Å
S ×1; neighbours 1 Cu at 2.19 Å, 2 Cr at 2.41 Å, 1 Zr at 2.62 Å
S ×1; neighbours 1 Cu at 2.38 Å, 2 Cr at 2.43–2.46 Å, 1 Zr at 2.50 Å
S ×1; neighbours 2 Cr at 2.43 Å, 1 Zr at 2.46 Å
S ×1; neighbours 2 Cu at 2.36–2.38 Å, 2 Cr at 2.47–2.50 Å, 1 Zr at 2.58 Å
S ×1; neighbours 1 Zr at 2.44 Å, 2 Cr at 2.46 Å
S ×1; neighbours 2 Cu at 2.36 Å, 2 Cr at 2.47–2.50 Å, 1 Zr at 2.58 Å
S ×1; neighbours 1 Cu at 2.31 Å, 2 Cr at 2.45 Å, 1 Zr at 2.59 Å
S ×1; neighbours 1 Cu at 2.38 Å, 2 Cr at 2.43–2.46 Å, 1 Zr at 2.50 Å
S ×1; neighbours 1 Cu at 2.20 Å, 1 Cr at 2.42 Å, 2 Zr at 2.55–2.59 Å
S ×1; neighbours 1 Cu at 2.36 Å, 1 Cr at 2.48 Å, 2 Zr at 2.53 Å
S ×1; neighbours 1 Cu at 2.29 Å, 1 Cr at 2.47 Å, 2 Zr at 2.52 Å
S ×1; neighbours 1 Cu at 2.35 Å, 1 Cr at 2.47 Å, 2 Zr at 2.54 Å
S ×1; neighbours 1 Cu at 2.29 Å, 1 Cr at 2.47 Å, 2 Zr at 2.52 Å
S ×1; neighbours 1 Cu at 2.25 Å, 1 Cr at 2.39 Å, 2 Zr at 2.56 Å
S ×1; neighbours 1 Cu at 2.19 Å, 1 Cr at 2.41 Å, 2 Zr at 2.55–2.58 Å
S ×1; neighbours 1 Cu at 2.37 Å, 1 Cr at 2.46 Å, 2 Zr at 2.53 Å
Volume 135.2 Å³ per formula unit, formation energy -766 kJ/mol

CuCrZrS4
Space group P1 (No. 1), 28 atoms in the conventional cell
Cell: a = 3.598 Å, b = 11.185 Å, c = 13.269 Å, α = 91.30 °, β = 90.18 °, γ = 92.02 °
Zr ×1; neighbours 6 S at 2.53–2.59 Å
Zr ×1; neighbours 6 S at 2.50–2.63 Å
Zr ×1; neighbours 6 S at 2.46–2.73 Å
Zr ×1; neighbours 6 S at 2.43–2.71 Å
Cr ×1; neighbours 6 S at 2.38–2.47 Å
Cr ×1; neighbours 6 S at 2.37–2.49 Å
Cr ×1; neighbours 6 S at 2.37–2.47 Å
Cr ×1; neighbours 6 S at 2.38–2.45 Å
Cu ×1; neighbours 4 S at 2.33–2.51 Å
Cu ×1; neighbours 5 S at 2.34–2.90 Å
Cu ×1; neighbours 3 S at 2.25–2.31 Å
Cu ×1; neighbours 5 S at 2.34–2.84 Å
S ×1; neighbours 1 Cu at 2.31 Å, 2 Cr at 2.43 Å, 1 Zr at 2.53 Å
S ×1; neighbours 1 Cr at 2.42 Å, 2 Zr at 2.51–2.52 Å, 1 Cu at 2.51 Å
S ×1; neighbours 1 Cu at 2.33 Å, 2 Cr at 2.43 Å, 1 Zr at 2.60 Å
S ×1; neighbours 1 Cr at 2.43 Å, 2 Zr at 2.48 Å
S ×1; neighbours 1 Cu at 2.25 Å, 1 Cr at 2.38 Å, 2 Zr at 2.53–2.56 Å
S ×1; neighbours 2 Cu at 2.41–2.43 Å, 2 Cr at 2.46 Å, 1 Zr at 2.59 Å
S ×1; neighbours 1 Cr at 2.37 Å, 2 Zr at 2.50 Å
S ×1; neighbours 2 Cu at 2.38–2.42 Å, 2 Cr at 2.48 Å, 1 Zr at 2.57 Å
S ×1; neighbours 2 Cr at 2.37 Å, 1 Zr at 2.46 Å
S ×1; neighbours 2 Cu at 2.41–2.90 Å, 1 Cr at 2.46 Å, 2 Zr at 2.55–2.57 Å
S ×1; neighbours 2 Cr at 2.38–2.40 Å, 1 Zr at 2.43 Å
S ×1; neighbours 2 Cu at 2.40–2.84 Å, 1 Cr at 2.44 Å, 2 Zr at 2.59–2.62 Å
S ×1; neighbours 3 Cr at 2.40–2.43 Å, 2 Cu at 2.41 Å
S ×1; neighbours 1 Cu at 2.34 Å, 3 Zr at 2.55–2.71 Å
S ×1; neighbours 1 Cu at 2.25 Å, 3 Cr at 2.41–2.47 Å
S ×1; neighbours 1 Cu at 2.34 Å, 3 Zr at 2.57–2.73 Å
Volume 133.4 Å³ per formula unit, formation energy -710 kJ/mol


# Crystal structure

### CuCrZrS4
Space group Pca2_1 (No. 29), 56 atoms in the conventional cell
Cell: a = 11.844 Å, b = 6.989 Å, c = 12.362 Å
Zr ×4 at 0.5901 0.9681 0.6923; neighbours 6 S at 2.41–3.16 Å
Zr ×4 at 0.6174 0.3811 0.3431; neighbours 6 S at 2.39–2.69 Å
Cr ×4 at 0.6459 0.6711 0.9643; neighbours 6 S at 2.40–2.66 Å
Cr ×4 at 0.6474 0.1690 0.9767; neighbours 6 S at 2.36–2.57 Å
Cu ×4 at 0.6007 0.5096 0.6690; neighbours 4 S at 2.32–2.43 Å
Cu ×4 at 0.6697 0.8745 0.2133; neighbours 4 S at 2.26–2.42 Å
S ×4 at 0.5210 0.9111 0.8916; neighbours 2 Cr at 2.41–2.57 Å, 2 Zr at 2.63–2.69 Å
S ×4 at 0.5513 0.2788 0.1485; neighbours 1 Cu at 2.34 Å, 2 Zr at 2.46–2.63 Å, 1 Cr at 2.53 Å
S ×4 at 0.5291 0.4104 0.9050; neighbours 2 Cr at 2.36–2.40 Å, 1 Zr at 2.39 Å
S ×4 at 0.5138 0.7556 0.1316; neighbours 2 Cu at 2.26–2.34 Å, 1 Zr at 2.41 Å, 1 Cr at 2.66 Å
S ×4 at 0.7342 0.9193 0.5425; neighbours 2 Cr at 2.38–2.44 Å, 1 Cu at 2.42 Å, 1 Zr at 2.54 Å
S ×4 at 0.7261 0.4214 0.5218; neighbours 2 Cr at 2.38–2.42 Å, 1 Cu at 2.43 Å, 1 Zr at 2.57 Å
S ×4 at 0.7382 0.1273 0.8073; neighbours 1 Cr at 2.37 Å, 1 Cu at 2.38 Å, 2 Zr at 2.50 Å
S ×4 at 0.7332 0.6272 0.7902; neighbours 2 Cu at 2.28–2.32 Å, 1 Cr at 2.41 Å, 2 Zr at 2.55–3.16 Å
Volume 127.9 Å³ per formula unit, formation energy -681 kJ/mol